Relaxed crystal structures (computed, ±3 kJ/mol per atom)

Na2Ge2O5
Space group P2_1/c (No. 14), 72 atoms in the conventional cell
Cell: a = 4.899 Å, b = 24.444 Å, c = 8.371 Å, β = 90.27 °
Na ×4; neighbours 5 O at 2.40–2.61 Å
Na ×4; neighbours 6 O at 2.32–2.84 Å
Na ×4; neighbours 5 O at 2.30–2.63 Å
Na ×4; neighbours 6 O at 2.36–2.63 Å
Ge ×4; neighbours 4 O at 1.69–1.77 Å
Ge ×4; neighbours 4 O at 1.70–1.78 Å
Ge ×4; neighbours 4 O at 1.70–1.77 Å
Ge ×4; neighbours 4 O at 1.69–1.77 Å
O ×4; neighbours 2 Ge at 1.76 Å, 1 Na at 2.43 Å
O ×4; neighbours 2 Ge at 1.75 Å, 1 Na at 2.36 Å
O ×4; neighbours 1 Ge at 1.70 Å, 4 Na at 2.37–2.62 Å
O ×4; neighbours 2 Ge at 1.76 Å, 1 Na at 2.40 Å
O ×4; neighbours 1 Ge at 1.69 Å, 4 Na at 2.30–2.63 Å
O ×4; neighbours 1 Ge at 1.69 Å, 4 Na at 2.32–2.61 Å
O ×4; neighbours 2 Ge at 1.76 Å, 1 Na at 2.84 Å
O ×4; neighbours 1 Ge at 1.70 Å, 4 Na at 2.34–2.63 Å
O ×4; neighbours 2 Ge at 1.76 Å, 1 Na at 2.40 Å
O ×4; neighbours 2 Ge at 1.76 Å, 1 Na at 2.41 Å
Volume 125.3 Å³ per formula unit, formation energy -1779 kJ/mol

Na2GeO10
Space group P2_1/c (No. 14), 52 atoms in the conventional cell
Cell: a = 4.836 Å, b = 20.283 Å, c = 8.728 Å, β = 114.22 °
Na ×4; neighbours 6 O at 2.29–2.72 Å
Na ×4; neighbours 7 O at 2.29–2.90 Å
Ge ×4; neighbours 4 O at 1.64–1.85 Å
O ×4; neighbours 1 O at 1.33 Å, 1 Ge at 1.84 Å
O ×4; neighbours 1 Ge at 1.64 Å, 2 Na at 2.29 Å
O ×4; neighbours 1 O at 1.33 Å, 1 Ge at 1.85 Å
O ×4; neighbours 1 O at 1.33 Å, 1 Ge at 1.85 Å, 1 Na at 2.90 Å
O ×4; neighbours 2 O at 1.33–1.35 Å, 2 Na at 2.60–2.72 Å
O ×4; neighbours 1 O at 1.33 Å, 1 Na at 2.48 Å
O ×4; neighbours 1 O at 1.33 Å, 2 Na at 2.34 Å
O ×4; neighbours 1 O at 1.33 Å, 2 Na at 2.46–2.78 Å
O ×4; neighbours 1 O at 1.35 Å, 2 Na at 2.34–2.44 Å
O ×4; neighbours 1 O at 1.33 Å, 1 Na at 2.45 Å
Volume 195.2 Å³ per formula unit, formation energy -661 kJ/mol

NaGe2P3O12
Space group R-3 (No. 148), 108 atoms in the conventional cell
Cell: a = 8.070 Å, c = 21.430 Å
Na ×3; neighbours 6 O at 2.38 Å
Na ×3; neighbours 6 O at 2.50 Å
Ge ×6; neighbours 6 O at 1.84–1.87 Å
Ge ×6; neighbours 6 O at 1.83–1.86 Å
P ×18; neighbours 4 O at 1.52–1.53 Å
O ×18; neighbours 1 P at 1.53 Å, 1 Ge at 1.87 Å, 1 Na at 2.50 Å
O ×18; neighbours 1 P at 1.52 Å, 1 Ge at 1.86 Å, 1 Na at 2.38 Å
O ×18; neighbours 1 P at 1.53 Å, 1 Ge at 1.84 Å
O ×18; neighbours 1 P at 1.52 Å, 1 Ge at 1.83 Å
Volume 201.4 Å³ per formula unit, formation energy -4105 kJ/mol
Same arrangement of atoms: NaSn2P3O12, LiFe2P3O12

NaGe2P3O12
Space group R-3c (No. 167), 108 atoms in the conventional cell
Cell: a = 8.221 Å, c = 21.297 Å
Na ×6; neighbours 6 O at 2.39 Å
Ge ×12; neighbours 6 O at 1.83–1.86 Å
P ×18; neighbours 4 O at 1.52 Å
O ×36; neighbours 1 P at 1.52 Å, 1 Ge at 1.86 Å, 1 Na at 2.39 Å
O ×36; neighbours 1 P at 1.52 Å, 1 Ge at 1.83 Å
Volume 207.7 Å³ per formula unit, formation energy -4094 kJ/mol
Same arrangement of atoms: LiZr2P3O12, Fe2SbP3O12, KZr2P3O12, LiGe2P3O12

NaGe4P3O12
Space group R3c (No. 161), 120 atoms in the conventional cell
Cell: a = 9.371 Å, c = 23.428 Å
Na ×6; neighbours 9 O at 2.47–2.65 Å
Ge ×6; neighbours 3 O at 1.92 Å
Ge ×18; neighbours 3 O at 1.90–1.95 Å
P ×18; neighbours 4 O at 1.53–1.54 Å
O ×18; neighbours 1 P at 1.53 Å, 1 Ge at 1.95 Å, 1 Na at 2.47 Å
O ×18; neighbours 1 P at 1.54 Å, 1 Ge at 1.92 Å, 1 Na at 2.65 Å
O ×18; neighbours 1 P at 1.53 Å, 1 Ge at 1.90 Å
O ×18; neighbours 1 P at 1.54 Å, 1 Ge at 1.93 Å, 1 Na at 2.63 Å
Volume 297.0 Å³ per formula unit, formation energy -4057 kJ/mol
Same arrangement of atoms: NaSn4P3O12

NaGe4P5SO24
Space group P1 (No. 1), 105 atoms in the conventional cell
Cell: a = 8.068 Å, b = 8.073 Å, c = 21.272 Å, α = 89.73 °, β = 89.92 °, γ = 60.13 °
Na: neighbours 6 O at 2.34–2.61 Å
Ge: neighbours 6 O at 1.78–2.04 Å
P: neighbours 4 O at 1.50–1.54 Å
S: neighbours 4 O at 1.45–1.48 Å
O: neighbours 0 to 1 P at 1.50–1.54 Å, 1 Ge at 1.78–2.04 Å, 0 to 1 S at 1.45–1.48 Å, 0 to 1 Na at 2.34–2.61 Å
Volume 400.5 Å³ per formula unit, formation energy -7432 kJ/mol

Na3Y2Ge2P5SO24
Space group P1 (No. 1), 111 atoms in the conventional cell
Cell: a = 8.505 Å, b = 8.561 Å, c = 21.789 Å, α = 90.73 °, β = 90.06 °, γ = 119.75 °
Na: neighbours 6 to 9 O at 2.19–3.04 Å
Y: neighbours 6 to 8 O at 2.14–2.99 Å
Ge: neighbours 5 to 6 O at 1.78–2.14 Å
P: neighbours 4 O at 1.49–1.59 Å
S: neighbours 4 O at 1.45–1.50 Å
O: neighbours 0 to 1 S at 1.45–1.50 Å, 0 to 1 Ge at 1.78–2.14 Å, 0 to 1 P at 1.49–1.59 Å, 0 to 2 Na at 2.19–3.04 Å, 0 to 2 Y at 2.14–2.99 Å
Volume 459.1 Å³ per formula unit, formation energy -9225 kJ/mol

Na3Zn3GePS5O24
Space group P1 (No. 1), 111 atoms in the conventional cell
Cell: a = 8.445 Å, b = 8.452 Å, c = 21.721 Å, α = 89.40 °, β = 89.29 °, γ = 60.02 °
Na: neighbours 6 to 9 O at 2.20–3.01 Å
Zn: neighbours 5 to 6 O at 1.90–2.30 Å
Ge: neighbours 6 O at 1.78–1.95 Å
P: neighbours 4 O at 1.49–1.59 Å
S: neighbours 4 O at 1.43–1.53 Å
O: neighbours 0 to 1 S at 1.43–1.53 Å, 0 to 1 Zn at 1.90–2.30 Å, 0 to 2 Na at 2.20–3.01 Å, 0 to 1 P at 1.49–1.59 Å, 0 to 1 Ge at 1.78–1.95 Å
Volume 447.6 Å³ per formula unit, formation energy -6660 kJ/mol

---

Relaxed crystal structures (±0.7 kcal/mol per atom)

### Na3Zn2Ge2P3S3O24
Space group P1 (No. 1), 111 atoms in the conventional cell
Cell: a = 8.296 Å, b = 8.305 Å, c = 21.458 Å, α = 91.05 °, β = 90.02 °, γ = 119.83 °
Na: neighbours 6 to 8 O at 2.16–3.03 Å
Zn: neighbours 5 to 6 O at 1.94–2.32 Å
Ge: neighbours 6 O at 1.79–2.03 Å
P: neighbours 4 O at 1.48–1.57 Å
S: neighbours 4 O at 1.43–1.50 Å
O: neighbours 0 to 1 P at 1.48–1.57 Å, 0 to 1 Zn at 1.94–2.32 Å, 0 to 3 Na at 2.16–3.03 Å, 0 to 1 Ge at 1.79–2.03 Å, 0 to 1 S at 1.43–1.50 Å
Volume 427.4 Å³ per formula unit, formation energy -1755 kcal/mol

### NaZnGePS2O12
Space group Cc (No. 9), 216 atoms in the conventional cell
Cell: a = 14.141 Å, b = 8.143 Å, c = 22.074 Å, β = 90.22 °
Na ×4 at 0.4742 0.5116 0.5003; neighbours 7 O at 2.27–2.98 Å
Na ×4 at 0.0934 0.5094 0.1634; neighbours 8 O at 2.36–2.94 Å
Na ×4 at 0.3481 0.9398 0.8229; neighbours 7 O at 2.41–2.84 Å
Zn ×4 at 0.4947 0.4904 0.3564; neighbours 6 O at 1.94–2.13 Å
Zn ×4 at 0.1639 0.4685 0.0196; neighbours 6 O at 1.90–2.17 Å
Zn ×4 at 0.3397 0.9921 0.6825; neighbours 6 O at 1.95–2.19 Å
Ge ×4 at 0.0075 0.9976 0.6518; neighbours 6 O at 1.79–1.97 Å
Ge ×4 at 0.1759 0.5077 0.3179; neighbours 6 O at 1.80–1.96 Å
Ge ×4 at 0.3403 0.9833 0.9821; neighbours 6 O at 1.80–1.96 Å
P ×4 at 0.0106 0.2741 0.7548; neighbours 4 O at 1.49–1.57 Å
P ×4 at 0.3010 0.3443 0.4162; neighbours 4 O at 1.47–1.58 Å
P ×4 at 0.4763 0.8224 0.0787; neighbours 4 O at 1.49–1.58 Å
S ×4 at 0.3556 0.3470 0.7559; neighbours 4 O at 1.44–1.50 Å
S ×4 at 0.1405 0.8252 0.7459; neighbours 4 O at 1.42–1.52 Å
S ×4 at 0.1775 0.7926 0.4160; neighbours 4 O at 1.44–1.51 Å
S ×4 at 0.0202 0.3656 0.4213; neighbours 4 O at 1.43–1.51 Å
S ×4 at 0.3462 0.2699 0.0825; neighbours 4 O at 1.44–1.51 Å
S ×4 at 0.1858 0.8471 0.0879; neighbours 4 O at 1.44–1.51 Å
O ×4 at 0.0449 0.1563 0.7029; neighbours 1 P at 1.57 Å, 1 Ge at 1.79 Å, 1 Na at 2.94 Å
O ×4 at 0.4079 0.4173 0.7036; neighbours 1 S at 1.49 Å, 1 Ge at 1.93 Å
O ×4 at 0.0942 0.8421 0.6842; neighbours 1 S at 1.52 Å, 1 Ge at 1.90 Å, 1 Na at 2.90 Å
O ×4 at 0.4572 0.3090 0.3044; neighbours 1 P at 1.49 Å, 1 Zn at 1.94 Å, 1 Na at 2.58 Å
O ×4 at 0.0905 0.0841 0.2905; neighbours 1 S at 1.42 Å, 1 Zn at 2.13 Å
O ×4 at 0.4066 0.6464 0.3123; neighbours 1 S at 1.44 Å, 1 Zn at 2.03 Å
O ×4 at 0.2206 0.6758 0.3707; neighbours 1 S at 1.51 Å, 1 Ge at 1.90 Å
O ×4 at 0.0688 0.4478 0.3697; neighbours 1 S at 1.49 Å, 1 Ge at 1.96 Å
O ×4 at 0.2535 0.3580 0.3517; neighbours 1 P at 1.58 Å, 1 Ge at 1.80 Å, 1 Na at 2.84 Å
O ×4 at 0.1125 0.2921 0.9553; neighbours 1 S at 1.44 Å, 1 Zn at 2.15 Å
O ×4 at 0.2405 0.5835 0.9632; neighbours 1 P at 1.47 Å, 1 Zn at 1.90 Å
O ×4 at 0.0564 0.6003 0.9805; neighbours 1 S at 1.43 Å, 1 Zn at 2.05 Å
O ×4 at 0.3827 0.1526 0.0349; neighbours 1 S at 1.51 Å, 1 Ge at 1.90 Å
O ×4 at 0.2356 0.9115 0.0338; neighbours 1 S at 1.48 Å, 1 Ge at 1.96 Å
O ×4 at 0.4230 0.8410 0.0169; neighbours 1 P at 1.56 Å, 1 Ge at 1.81 Å, 1 Na at 2.98 Å
O ×4 at 0.2867 0.8135 0.6255; neighbours 1 S at 1.44 Å, 1 Zn at 2.06 Å
O ×4 at 0.4368 0.0717 0.6273; neighbours 1 P at 1.49 Å, 1 Zn at 1.95 Å, 1 Na at 2.44 Å
O ×4 at 0.2375 0.1333 0.6435; neighbours 1 S at 1.44 Å, 1 Zn at 2.03 Å
O ×4 at 0.4349 0.6741 0.6123; neighbours 1 S at 1.49 Å, 1 Ge at 1.97 Å, 1 Na at 2.86 Å
O ×4 at 0.4594 0.3646 0.5932; neighbours 1 P at 1.58 Å, 1 Ge at 1.82 Å, 1 Na at 2.39 Å
O ×4 at 0.0971 0.0489 0.5896; neighbours 1 S at 1.51 Å, 1 Ge at 1.92 Å, 1 Na at 2.64 Å
O ×4 at 0.1340 0.9301 0.3859; neighbours 1 S at 1.44 Å, 1 Zn at 2.13 Å
O ×4 at 0.0166 0.1892 0.4128; neighbours 1 S at 1.45 Å, 1 Zn at 2.07 Å, 1 Na at 2.49 Å
O ×4 at 0.4006 0.4099 0.4170; neighbours 1 P at 1.51 Å, 1 Zn at 2.00 Å, 1 Na at 2.27 Å
O ×4 at 0.1068 0.6593 0.2778; neighbours 1 P at 1.55 Å, 1 Ge at 1.80 Å, 1 Na at 2.81 Å
O ×4 at 0.1299 0.3570 0.2569; neighbours 1 S at 1.51 Å, 1 Ge at 1.93 Å, 1 Na at 2.46 Å
O ×4 at 0.2692 0.5473 0.2580; neighbours 1 S at 1.50 Å, 1 Ge at 1.90 Å
O ×4 at 0.2995 0.4067 0.0537; neighbours 1 S at 1.44 Å, 1 Zn at 2.12 Å, 1 Na at 2.82 Å
O ×4 at 0.1588 0.6765 0.0809; neighbours 1 S at 1.45 Å, 1 Zn at 2.17 Å, 1 Na at 2.46 Å
O ×4 at 0.0813 0.3507 0.0741; neighbours 1 P at 1.51 Å, 1 Zn at 1.93 Å, 1 Na at 2.36 Å
O ×4 at 0.2603 0.1545 0.9532; neighbours 1 S at 1.49 Å, 1 Ge at 1.90 Å
O ×4 at 0.3015 0.8484 0.9224; neighbours 1 P at 1.58 Å, 1 Ge at 1.80 Å, 1 Na at 2.41 Å
O ×4 at 0.4219 0.0625 0.9180; neighbours 1 S at 1.51 Å, 1 Ge at 1.94 Å, 1 Na at 2.55 Å
O ×4 at 0.4527 0.9127 0.7294; neighbours 1 P at 1.50 Å, 1 Zn at 2.01 Å, 2 Na at 2.55 Å
O ×4 at 0.3288 0.1777 0.7453; neighbours 1 S at 1.45 Å, 1 Zn at 2.06 Å, 1 Na at 2.60 Å
O ×4 at 0.2397 0.8676 0.7426; neighbours 1 S at 1.45 Å, 1 Zn at 2.19 Å, 1 Na at 2.41 Å
Volume 211.8 Å³ per formula unit, formation energy -785 kcal/mol

### Na3ZnGe3P5SO24
Space group P1 (No. 1), 111 atoms in the conventional cell
Cell: a = 8.259 Å, b = 8.298 Å, c = 21.417 Å, α = 90.00 °, β = 89.79 °, γ = 60.26 °
Na: neighbours 6 to 8 O at 2.15–3.04 Å
Zn: neighbours 6 O at 1.95–2.27 Å
Ge: neighbours 6 O at 1.79–2.10 Å
P: neighbours 4 O at 1.47–1.58 Å
S: neighbours 4 O at 1.43–1.51 Å
O: neighbours 0 to 1 P at 1.47–1.58 Å, 0 to 1 Zn at 1.95–2.27 Å, 0 to 2 Na at 2.15–3.04 Å, 0 to 1 S at 1.43–1.51 Å, 0 to 1 Ge at 1.79–2.10 Å
Volume 424.8 Å³ per formula unit, formation energy -1913 kcal/mol